# Crystal structures (computed, machine-learned potential, ±3 kJ/mol per atom)

### Fe13O19
Space group P1 (No. 1), 32 atoms in the conventional cell
Cell: a = 2.978 Å, b = 11.001 Å, c = 11.312 Å, α = 61.54 °, β = 85.10 °, γ = 86.14 °
Fe ×1 at 0.0507 0.5707 0.8439; neighbours 6 O at 1.94–2.23 Å
Fe ×1 at 0.9483 0.4288 0.1558; neighbours 6 O at 1.93–2.15 Å
Fe ×1 at 0.5086 0.8192 0.5471; neighbours 6 O at 1.82–2.58 Å
Fe ×1 at 0.5241 0.1796 0.4538; neighbours 5 O at 1.86–2.12 Å
Fe ×1 at 0.5241 0.2918 0.9936; neighbours 6 O at 1.91–2.26 Å
Fe ×1 at 0.4603 0.7106 0.0055; neighbours 6 O at 1.92–2.40 Å
Fe ×1 at 0.0988 0.0655 0.2548; neighbours 5 O at 1.91–2.25 Å
Fe ×1 at 0.9135 0.9345 0.7447; neighbours 5 O at 1.97–2.40 Å
Fe ×1 at 0.4514 0.2231 0.6986; neighbours 5 O at 1.88–2.09 Å
Fe ×1 at 0.5449 0.7742 0.3016; neighbours 5 O at 1.86–2.09 Å
Fe ×1 at 0.9873 0.9994 0.0011; neighbours 6 O at 2.01–2.10 Å
Fe ×1 at 0.7350 0.5515 0.5825; neighbours 6 O at 1.94–2.17 Å
Fe ×1 at 0.2764 0.4478 0.4163; neighbours 6 O at 1.95–2.14 Å
O ×1 at 0.4883 0.4935 0.0024; neighbours 6 Fe at 2.10–2.40 Å
O ×1 at 0.0469 0.3807 0.8762; neighbours 3 Fe at 1.91–1.94 Å
O ×1 at 0.9374 0.6174 0.1244; neighbours 3 Fe at 1.92–1.96 Å
O ×1 at 0.9804 0.8776 0.6007; neighbours 3 Fe at 1.82–2.00 Å
O ×1 at 0.0543 0.1224 0.3931; neighbours 3 Fe at 1.86–1.93 Å
O ×1 at 0.6000 0.9415 0.3388; neighbours 4 Fe at 1.93–2.09 Å
O ×1 at 0.4127 0.0737 0.6499; neighbours 4 Fe at 1.96–2.04 Å
O ×1 at 0.0032 0.7358 0.8697; neighbours 4 Fe at 1.97–2.07 Å
O ×1 at 0.9674 0.2560 0.1359; neighbours 4 Fe at 1.91–2.13 Å
O ×1 at 0.5843 0.6216 0.7125; neighbours 4 Fe at 1.97–2.10 Å
O ×1 at 0.4176 0.3770 0.2870; neighbours 4 Fe at 1.96–2.12 Å
O ×1 at 0.2589 0.4251 0.6150; neighbours 4 Fe at 1.94–2.14 Å
O ×1 at 0.7494 0.5762 0.3850; neighbours 4 Fe at 1.95–2.12 Å
O ×1 at 0.8040 0.3023 0.5100; neighbours 4 Fe at 1.99–2.12 Å
O ×1 at 0.2059 0.7048 0.4849; neighbours 5 Fe at 2.00–2.58 Å
O ×1 at 0.0669 0.8401 0.1889; neighbours 3 Fe at 1.86–2.03 Å
O ×1 at 0.9261 0.1593 0.8148; neighbours 3 Fe at 1.88–2.01 Å
O ×1 at 0.5215 0.9070 0.9502; neighbours 4 Fe at 1.96–2.40 Å
O ×1 at 0.4514 0.0911 0.0611; neighbours 4 Fe at 1.98–2.25 Å
Volume 324.5 Å³ per formula unit, formation energy -4875 kJ/mol

---

### LiBiP2O7
Space group P2_1/c (No. 14), 44 atoms in the conventional cell
Cell: a = 8.044 Å, b = 4.923 Å, c = 14.265 Å, β = 110.57 °
Li ×4 at 0.5879 0.2319 0.2014; neighbours 5 O at 1.97–2.15 Å
Bi ×4 at 0.7582 0.2291 0.4649; neighbours 7 O at 2.28–2.77 Å
P ×4 at 0.2011 0.2430 0.6803; neighbours 4 O at 1.50–1.61 Å
P ×4 at 0.3066 0.2444 0.3928; neighbours 4 O at 1.52–1.60 Å
O ×4 at 0.7657 0.0460 0.8234; neighbours 1 P at 1.52 Å, 1 Li at 2.13 Å, 1 Bi at 2.32 Å
O ×4 at 0.9593 0.8632 0.4019; neighbours 1 P at 1.50 Å, 2 Bi at 2.44–2.77 Å
O ×4 at 0.2207 0.1484 0.9647; neighbours 1 P at 1.52 Å, 1 Bi at 2.28 Å
O ×4 at 0.3651 0.4232 0.1856; neighbours 1 P at 1.53 Å, 2 Li at 1.97–2.15 Å, 1 Bi at 2.52 Å
O ×4 at 0.8322 0.8094 0.2164; neighbours 2 P at 1.60 Å
O ×4 at 0.6636 0.4396 0.0959; neighbours 1 P at 1.52 Å, 1 Li at 2.08 Å, 1 Bi at 2.40 Å
O ×4 at 0.5246 0.8933 0.1019; neighbours 1 P at 1.52 Å, 1 Li at 2.13 Å, 1 Bi at 2.28 Å
Volume 132.2 Å³ per formula unit, formation energy -2449 kJ/mol

---

### MgCu2Ir4S8
Space group Imm2 (No. 44), 30 atoms in the conventional cell
Cell: a = 7.141 Å, b = 7.328 Å, c = 9.891 Å
Mg ×2 at 0.0000 0.0000 0.4598; neighbours 4 S at 2.27–2.50 Å
Cu ×2 at 0.0000 0.0000 0.1982; neighbours 4 S at 2.16–2.94 Å
Cu ×2 at 0.0000 0.5000 0.0134; neighbours 4 S at 2.40–2.42 Å
Ir ×4 at 0.2452 0.0000 0.8943; neighbours 6 S at 2.34–2.39 Å
Ir ×4 at 0.0000 0.7454 0.6457; neighbours 6 S at 2.35–2.48 Å
S ×4 at 0.7254 0.5000 0.1529; neighbours 3 Ir at 2.39–2.46 Å, 1 Cu at 2.40 Å, 1 Mg at 2.50 Å
S ×4 at 0.2118 0.5000 0.6305; neighbours 1 Cu at 2.16 Å, 3 Ir at 2.35 Å
S ×4 at 0.5000 0.2800 0.3839; neighbours 3 Ir at 2.37 Å, 1 Cu at 2.42 Å
S ×4 at 0.5000 0.7984 0.8967; neighbours 1 Mg at 2.27 Å, 3 Ir at 2.34–2.48 Å, 1 Cu at 2.94 Å
Volume 258.8 Å³ per formula unit, formation energy -666 kJ/mol

---

### AsN2S3F6
Space group P2_1/c (No. 14), 48 atoms in the conventional cell
Cell: a = 8.356 Å, b = 8.248 Å, c = 10.678 Å, β = 95.04 °
As ×4 at 0.7333 0.0992 0.3759; neighbours 6 F at 1.70–1.76 Å
S ×4 at 0.9568 0.6504 0.3811; neighbours 1 N at 1.61 Å, 1 S at 2.15 Å
S ×4 at 0.3608 0.4396 0.6453; neighbours 2 N at 1.56 Å
S ×4 at 0.8510 0.6365 0.5571; neighbours 1 N at 1.61 Å, 1 S at 2.15 Å
N ×4 at 0.6736 0.9156 0.0003; neighbours 2 S at 1.57–1.61 Å
N ×4 at 0.2025 0.3982 0.7065; neighbours 2 S at 1.56–1.61 Å
F ×4 at 0.1665 0.7205 0.5752; neighbours 1 As at 1.76 Å
F ×4 at 0.0831 0.9805 0.6542; neighbours 1 As at 1.72 Å
F ×4 at 0.2864 0.8247 0.7754; neighbours 1 As at 1.73 Å
F ×4 at 0.6397 0.5777 0.8242; neighbours 1 As at 1.72 Å
F ×4 at 0.2427 0.5286 0.9739; neighbours 1 As at 1.70 Å
F ×4 at 0.5536 0.3126 0.9018; neighbours 1 As at 1.71 Å
Volume 183.3 Å³ per formula unit, formation energy -1342 kJ/mol

---

### Tl2Ba2Ca2Cr3O10
Space group Cm (No. 8), 38 atoms in the conventional cell
Cell: a = 36.955 Å, b = 3.933 Å, c = 3.887 Å, β = 93.32 °
Ba ×2 at 0.6441 0.5000 0.1940; neighbours 9 O at 2.65–2.84 Å
Ba ×2 at 0.8639 0.0000 0.0390; neighbours 8 O at 2.76–2.90 Å
Ca ×2 at 0.9602 0.0000 0.0928; neighbours 8 O at 2.42–2.58 Å
Ca ×2 at 0.5485 0.5000 0.1410; neighbours 8 O at 2.44–2.53 Å
Tl ×2 at 0.7128 0.0000 0.7632; neighbours 5 O at 2.11–2.53 Å
Tl ×2 at 0.7769 0.5000 0.1777; neighbours 3 O at 2.36–2.58 Å
Cr ×2 at 0.9133 0.5000 0.5673; neighbours 5 O at 1.86–1.99 Å
Cr ×2 at 0.5964 0.0000 0.6662; neighbours 5 O at 1.93–1.99 Å
Cr ×2 at 0.5054 0.0000 0.6175; neighbours 4 O at 1.94–1.97 Å
O ×2 at 0.9211 0.0000 0.5715; neighbours 2 Cr at 1.99 Å, 2 Ca at 2.42 Å, 2 Ba at 2.87 Å
O ×2 at 0.8628 0.5000 0.5420; neighbours 1 Cr at 1.86 Å, 4 Ba at 2.76–2.78 Å
O ×2 at 0.9218 0.5000 0.0721; neighbours 2 Cr at 1.97 Å, 2 Ca at 2.42 Å, 2 Ba at 2.90 Å
O ×2 at 0.7473 0.0000 0.3459; neighbours 4 Tl at 2.12–2.53 Å
O ×2 at 0.5055 0.0000 0.1176; neighbours 2 Cr at 1.94 Å, 4 Ca at 2.53–2.58 Å
O ×2 at 0.5887 0.0000 0.1616; neighbours 2 Cr at 1.96 Å, 2 Ca at 2.46 Å, 2 Ba at 2.84 Å
O ×2 at 0.6487 0.0000 0.6852; neighbours 1 Cr at 1.93 Å, 1 Tl at 2.37 Å, 4 Ba at 2.74–2.80 Å
O ×2 at 0.5888 0.5000 0.6645; neighbours 2 Cr at 1.99 Å, 2 Ca at 2.44 Å, 2 Ba at 2.82 Å
O ×2 at 0.7097 0.5000 0.9535; neighbours 3 Tl at 2.11–2.58 Å, 1 Ba at 2.65 Å
O ×2 at 0.5052 0.5000 0.6174; neighbours 2 Cr at 1.97 Å, 4 Ca at 2.51–2.56 Å
Volume 282.0 Å³ per formula unit, formation energy -4095 kJ/mol

---

### Pb2InF7
Space group P2_1/c (No. 14), 40 atoms in the conventional cell
Cell: a = 5.560 Å, b = 12.342 Å, c = 8.356 Å, β = 90.30 °
In ×4 at 0.2778 0.1255 0.2840; neighbours 7 F at 2.09–2.19 Å
Pb ×4 at 0.2271 0.7843 0.4444; neighbours 9 F at 2.48–2.81 Å
Pb ×4 at 0.2377 0.4394 0.3249; neighbours 9 F at 2.48–2.69 Å
F ×4 at 0.6167 0.0723 0.3753; neighbours 1 In at 2.13 Å, 2 Pb at 2.48 Å
F ×4 at 0.1826 0.1360 0.5254; neighbours 1 In at 2.09 Å, 2 Pb at 2.50–2.69 Å
F ×4 at 0.4868 0.1029 0.0758; neighbours 1 In at 2.12 Å, 3 Pb at 2.56–2.75 Å
F ×4 at 0.1956 0.5397 0.7863; neighbours 1 In at 2.09 Å, 2 Pb at 2.55–2.59 Å
F ×4 at 0.0122 0.2555 0.3027; neighbours 1 In at 2.19 Å, 3 Pb at 2.48–2.60 Å
F ×4 at 0.4814 0.2703 0.2926; neighbours 1 In at 2.12 Å, 3 Pb at 2.50–2.81 Å
F ×4 at 0.0165 0.1067 0.0915; neighbours 1 In at 2.17 Å, 3 Pb at 2.59–2.61 Å
Volume 143.4 Å³ per formula unit, formation energy -2430 kJ/mol

---

# Crystal structures (±0.05 eV/atom)

WPd4
Space group R-3m (No. 166), 15 atoms in the conventional cell
Cell: a = 2.756 Å, c = 33.540 Å
Pd ×6; neighbours 3 W at 2.71 Å, 9 Pd at 2.76 Å
Pd ×6; neighbours 12 Pd at 2.76 Å
W ×3; neighbours 6 Pd at 2.71 Å, 6 W at 2.76 Å
Volume 73.5 Å³ per formula unit, formation energy -0.026 eV/atom

V2O5
Space group Pm (No. 6), 7 atoms in the conventional cell
Cell: a = 4.246 Å, b = 3.138 Å, c = 7.218 Å, β = 99.70 °
V ×1; neighbours 4 O at 1.59–1.79 Å
V ×1; neighbours 5 O at 1.59–2.66 Å
O ×1; neighbours 1 V at 1.59 Å
O ×1; neighbours 2 V at 1.79 Å
O ×1; neighbours 2 V at 1.78 Å
O ×1; neighbours 2 V at 1.59–2.66 Å
O ×1; neighbours 2 V at 1.78 Å
Volume 94.8 Å³ per formula unit, formation energy -2.235 eV/atom

Na4Al2Si6ClO24
Space group P1 (No. 1), 37 atoms in the conventional cell
Cell: a = 7.614 Å, b = 9.027 Å, c = 9.830 Å, α = 109.29 °, β = 93.37 °, γ = 112.30 °
Na ×1; neighbours 4 O at 2.26–2.72 Å
Na ×1; neighbours 5 O at 2.29–2.75 Å, 1 Cl at 3.25 Å
Na ×1; neighbours 5 O at 2.22–2.71 Å, 1 Cl at 3.35 Å
Na ×1; neighbours 6 O at 2.21–2.84 Å, 1 Cl at 3.17 Å
Al ×1; neighbours 4 O at 1.68–1.82 Å
Al ×1; neighbours 4 O at 1.68–1.88 Å
Si ×1; neighbours 4 O at 1.56–1.70 Å
Si ×1; neighbours 3 O at 1.55–1.67 Å, 1 Cl at 2.06 Å, 1 Si at 2.36 Å
Si ×1; neighbours 3 O at 1.77–1.85 Å, 1 Si at 2.49 Å
Si ×1; neighbours 4 O at 1.56–1.68 Å
Si ×1; neighbours 4 O at 1.60–1.64 Å, 1 Si at 2.49 Å
Si ×1; neighbours 4 O at 1.59–1.69 Å, 1 Si at 2.36 Å
Cl ×1; neighbours 1 Si at 2.06 Å, 3 Na at 3.17–3.35 Å
O ×1; neighbours 1 Si at 1.66 Å, 2 Al at 1.80–1.85 Å
O ×1; neighbours 1 O at 1.34 Å, 2 Na at 2.63–2.71 Å
O ×1; neighbours 2 Si at 1.56–1.85 Å, 1 Na at 2.58 Å
O ×1; neighbours 1 Si at 1.55 Å, 3 Na at 2.31–2.50 Å
O ×1; neighbours 1 O at 1.35 Å, 1 Na at 2.59 Å
O ×1; neighbours 2 Si at 1.59–1.65 Å
O ×1; neighbours 1 O at 1.35 Å, 1 Al at 1.82 Å, 1 Na at 2.36 Å
O ×1; neighbours 1 O at 1.21 Å
O ×1; neighbours 1 Si at 1.56 Å, 2 Na at 2.22–2.26 Å
O ×1; neighbours 1 O at 1.21 Å, 1 Na at 2.67 Å
O ×1; neighbours 2 Si at 1.66–1.69 Å, 1 Na at 2.72 Å
O ×1; neighbours 1 Si at 1.60 Å, 1 Al at 1.68 Å
O ×1; neighbours 1 Si at 1.61 Å, 1 Al at 1.68 Å
O ×1; neighbours 1 O at 1.48 Å, 2 Na at 2.30 Å
O ×1; neighbours 1 Si at 1.68 Å, 1 Na at 2.40 Å
O ×1; neighbours 2 Si at 1.64–1.77 Å, 1 Na at 2.21 Å
O ×1; neighbours 1 O at 1.21 Å, 1 Na at 2.75 Å
O ×1; neighbours 1 O at 1.34 Å, 1 Si at 1.70 Å
O ×1; neighbours 1 Si at 1.62 Å, 1 Al at 1.73 Å, 1 Na at 2.56 Å
O ×1; neighbours 1 O at 1.48 Å, 1 Si at 1.66 Å, 1 Al at 1.88 Å
O ×1; neighbours 2 Si at 1.67 Å, 1 Na at 2.84 Å
O ×1; neighbours 2 Si at 1.64–1.79 Å, 1 Na at 2.29 Å
O ×1; neighbours 1 O at 1.21 Å
O ×1; neighbours 1 Si at 1.59 Å, 1 Al at 1.68 Å
Volume 576.7 Å³ per formula unit, formation energy -1.915 eV/atom

BiBr3
Space group P2_1/c (No. 14), 16 atoms in the conventional cell
Cell: a = 6.693 Å, b = 9.621 Å, c = 8.314 Å, β = 109.52 °
Bi ×4; neighbours 6 Br at 2.65–3.28 Å
Br ×4; neighbours 2 Bi at 2.67–3.19 Å
Br ×4; neighbours 1 Bi at 2.65 Å
Br ×4; neighbours 3 Bi at 2.71–3.28 Å
Volume 126.1 Å³ per formula unit, formation energy -0.676 eV/atom

Na4CaInP3O12
Space group R3c (No. 161), 126 atoms in the conventional cell
Cell: a = 9.254 Å, c = 21.432 Å
Na ×18; neighbours 7 O at 2.38–2.98 Å
Na ×6; neighbours 6 O at 2.39–2.44 Å
Ca ×6; neighbours 6 O at 2.20–2.30 Å
In ×6; neighbours 6 O at 2.13–2.18 Å
P ×18; neighbours 4 O at 1.51–1.55 Å
O ×18; neighbours 1 P at 1.51 Å, 1 Ca at 2.20 Å, 1 Na at 2.38 Å
O ×18; neighbours 1 P at 1.55 Å, 1 In at 2.13 Å, 2 Na at 2.67–2.98 Å
O ×18; neighbours 1 P at 1.53 Å, 1 Ca at 2.30 Å, 3 Na at 2.44–2.67 Å
O ×18; neighbours 1 P at 1.55 Å, 1 In at 2.18 Å, 3 Na at 2.39–2.61 Å
Volume 264.9 Å³ per formula unit, formation energy -2.622 eV/atom

TbEu3
Space group P6_3/mmc (No. 194), 8 atoms in the conventional cell
Cell: a = 7.786 Å, c = 6.264 Å
Tb ×2; neighbours 12 Eu at 3.83–3.89 Å
Eu ×6; neighbours 8 Eu at 3.81–3.98 Å, 4 Tb at 3.83–3.89 Å
Volume 164.5 Å³ per formula unit, formation energy 0.124 eV/atom

KPrTi4O12
Space group Amm2 (No. 38), 36 atoms in the conventional cell
Cell: a = 7.702 Å, b = 7.727 Å, c = 7.604 Å
K ×2; neighbours 12 O at 2.69–3.05 Å
Pr ×2; neighbours 12 O at 2.39–3.03 Å
Ti ×8; neighbours 6 O at 1.85–2.05 Å
O ×8; neighbours 2 Ti at 1.88–1.97 Å, 1 Pr at 2.53 Å, 1 K at 2.94 Å
O ×4; neighbours 2 Ti at 2.05 Å, 1 Pr at 2.50 Å, 1 K at 2.76 Å
O ×4; neighbours 2 Ti at 1.87 Å, 1 Pr at 2.54 Å, 1 K at 3.05 Å
O ×4; neighbours 2 Ti at 1.85 Å, 2 K at 2.69–2.73 Å
O ×4; neighbours 2 Ti at 2.03 Å, 2 Pr at 2.39–3.03 Å
Volume 226.3 Å³ per formula unit, formation energy -2.617 eV/atom

RbAuF4
Space group I4/mcm (No. 140), 24 atoms in the conventional cell
Cell: a = 6.094 Å, c = 11.875 Å
Rb ×4; neighbours 8 F at 2.81 Å
Au ×4; neighbours 4 F at 1.92 Å
F ×16; neighbours 1 Au at 1.92 Å, 2 Rb at 2.81 Å
Volume 110.2 Å³ per formula unit, formation energy -1.838 eV/atom